Crystal structures (computed, ±5 kJ/mol per atom)

### Ho5Ga3
Space group P-1 (No. 2), 16 atoms in the conventional cell
Cell: a = 6.382 Å, b = 8.468 Å, c = 8.479 Å, α = 119.83 °, β = 90.68 °, γ = 90.11 °
Ho ×2 at 0.7691 0.9927 0.7590; neighbours 5 Ga at 2.99–3.89 Å, 10 Ho at 3.51–4.00 Å
Ho ×2 at 0.7279 0.2305 0.2354; neighbours 4 Ga at 2.98–3.08 Å, 10 Ho at 3.52–3.91 Å
Ho ×2 at 0.0011 0.3629 0.6568; neighbours 6 Ga at 2.98–3.18 Å, 9 Ho at 3.24–4.31 Å
Ho ×2 at 0.2437 0.2509 0.0022; neighbours 5 Ga at 2.99–3.54 Å, 10 Ho at 3.47–4.00 Å
Ho ×2 at 0.5010 0.3031 0.6721; neighbours 6 Ga at 2.97–3.19 Å, 9 Ho at 3.24–4.47 Å
Ga ×2 at 0.3089 0.4087 0.4075; neighbours 1 Ga at 2.88 Å, 8 Ho at 3.00–3.09 Å
Ga ×2 at 0.7640 0.3969 0.9995; neighbours 9 Ho at 2.97–3.54 Å
Ga ×2 at 0.1992 0.0017 0.5948; neighbours 1 Ga at 2.98 Å, 9 Ho at 2.99–3.89 Å
Volume 198.7 Å³ per formula unit, formation energy -443 kJ/mol

### HoGa3
Space group P6_3/mmc (No. 194), 8 atoms in the conventional cell
Cell: a = 6.162 Å, c = 4.519 Å
Ho ×2 at 0.3333 0.6667 0.7500; neighbours 12 Ga at 2.99–3.09 Å, 8 Ho at 4.21–4.52 Å
Ga ×6 at 0.1497 0.2995 0.2500; neighbours 6 Ga at 2.77 Å, 4 Ho at 2.99–3.09 Å
Volume 74.3 Å³ per formula unit, formation energy -239 kJ/mol

### Ho3Ga2
Space group I4/mcm (No. 140), 80 atoms in the conventional cell
Cell: a = 11.423 Å, c = 14.742 Å
Ho ×8 at 0.0000 0.5000 0.1473; neighbours 6 Ga at 2.89–3.63 Å, 12 Ho at 3.03–4.73 Å
Ho ×8 at 0.1692 0.6692 0.5000; neighbours 5 Ga at 2.97–3.44 Å, 10 Ho at 3.49–3.66 Å
Ho ×32 at 0.5668 0.7027 0.8641; neighbours 6 Ga at 2.92–3.25 Å, 10 Ho at 3.45–4.73 Å
Ga ×4 at 0.0000 0.0000 0.2500; neighbours 8 Ho at 2.96 Å
Ga ×4 at 0.0000 0.0000 0.5000; neighbours 8 Ho at 3.16 Å
Ga ×8 at 0.6181 0.1181 0.5000; neighbours 9 Ho at 2.89–3.44 Å
Ga ×16 at 0.6770 0.1770 0.2014; neighbours 1 Ga at 2.76 Å, 9 Ho at 2.97–3.63 Å
Volume 120.2 Å³ per formula unit, formation energy -302 kJ/mol

### HoGa
Space group Cmcm (No. 63), 8 atoms in the conventional cell
Cell: a = 4.249 Å, b = 10.743 Å, c = 4.047 Å
Ho ×4 at 0.0000 0.1398 0.2500; neighbours 7 Ga at 3.01–3.15 Å, 10 Ho at 3.62–4.25 Å
Ga ×4 at 0.0000 0.4238 0.2500; neighbours 2 Ga at 2.60 Å, 7 Ho at 3.01–3.15 Å
Volume 46.2 Å³ per formula unit, formation energy -141 kJ/mol

### Ho5Ga3
Space group P4/ncc (No. 130), 32 atoms in the conventional cell, origin choice 2
Cell: a = 7.530 Å, c = 13.922 Å
Ho ×4 at 0.2500 0.2500 0.7570; neighbours 6 Ga at 2.99–3.61 Å, 8 Ho at 3.45–3.50 Å
Ho ×16 at 0.9233 0.4150 0.6023; neighbours 5 Ga at 3.01–3.16 Å, 11 Ho at 3.33–4.11 Å
Ga ×4 at 0.2500 0.2500 0.4974; neighbours 10 Ho at 3.12–3.61 Å
Ga ×8 at 0.1268 0.6268 0.7500; neighbours 1 Ga at 2.62 Å, 8 Ho at 2.99–3.05 Å
Volume 197.3 Å³ per formula unit, formation energy -451 kJ/mol

### Ho2Ir3Ga9
Space group Cmcm (No. 63), 56 atoms in the conventional cell
Cell: a = 12.921 Å, b = 7.493 Å, c = 9.387 Å
Ho ×8 at 0.1643 0.1662 0.2500; neighbours 11 Ga at 2.97–3.10 Å, 6 Ir at 3.40–3.43 Å, 3 Ho at 4.25–4.35 Å
Ga ×4 at 0.0000 0.8726 0.2500; neighbours 2 Ir at 2.53 Å, 6 Ga at 2.71 Å, 2 Ho at 3.06 Å
Ga ×16 at 0.3326 0.3327 0.4212; neighbours 3 Ir at 2.54–2.61 Å, 5 Ga at 2.71–2.91 Å, 3 Ho at 2.97–3.09 Å
Ga ×8 at 0.0000 0.6676 0.9349; neighbours 3 Ir at 2.56–2.62 Å, 5 Ga at 2.77–2.83 Å, 2 Ho at 3.01 Å
Ga ×8 at 0.8957 0.5572 0.2500; neighbours 2 Ir at 2.54 Å, 6 Ga at 2.70–2.77 Å, 2 Ho at 3.03–3.10 Å
Ir ×8 at 0.1714 0.5000 0.5000; neighbours 8 Ga at 2.54–2.62 Å, 4 Ho at 3.40–3.43 Å
Ir ×4 at 0.0000 0.0000 0.5000; neighbours 8 Ga at 2.53–2.61 Å, 4 Ho at 3.40 Å
Volume 227.2 Å³ per formula unit, formation energy -1037 kJ/mol

### Ho3Ir3Ga8
Space group Immm (No. 71), 28 atoms in the conventional cell
Cell: a = 4.146 Å, b = 9.687 Å, c = 12.228 Å
Ho ×2 at 0.0000 0.5000 0.0000; neighbours 12 Ga at 3.15–3.19 Å, 4 Ir at 3.40 Å, 4 Ho at 4.02–4.15 Å
Ho ×4 at 0.0000 0.5000 0.6716; neighbours 4 Ir at 2.95–3.00 Å, 12 Ga at 3.00–3.73 Å, 4 Ho at 4.02–4.20 Å
Ga ×8 at 0.0000 0.2148 0.8769; neighbours 3 Ir at 2.56 Å, 4 Ga at 2.63–3.01 Å, 4 Ho at 3.00–3.73 Å
Ga ×8 at 0.5000 0.6297 0.1697; neighbours 4 Ga at 2.51–2.66 Å, 1 Ir at 2.53 Å, 5 Ho at 3.10–3.59 Å
Ir ×2 at 0.0000 0.0000 0.0000; neighbours 4 Ga at 2.57 Å, 4 Ho at 2.95 Å, 4 Ir at 2.98 Å
Ir ×4 at 0.5000 0.7788 0.0000; neighbours 6 Ga at 2.53–2.56 Å, 2 Ir at 2.98 Å, 4 Ho at 3.00–3.40 Å
Volume 245.6 Å³ per formula unit, formation energy -1013 kJ/mol

### MgHo2Ga
Space group Fm-3m (No. 225), 16 atoms in the conventional cell
Cell: a = 7.192 Å
Ho ×8 at 0.7500 0.2500 0.2500; neighbours 4 Ga at 3.11 Å, 4 Mg at 3.11 Å, 6 Ho at 3.60 Å
Mg ×4 at 0.5000 0.5000 0.0000; neighbours 8 Ho at 3.11 Å
Ga ×4 at 0.5000 0.0000 0.0000; neighbours 8 Ho at 3.11 Å
Volume 93.0 Å³ per formula unit, formation energy -154 kJ/mol